## Relaxed crystal structures (computed, ±1.2 kcal/mol per atom)

Li2MnV3O8
Space group P2_1 (No. 4), 56 atoms in the conventional cell
Cell: a = 8.299 Å, b = 8.096 Å, c = 8.356 Å, β = 90.73 °
Li ×2; neighbours 4 O at 1.93–1.97 Å
Li ×2; neighbours 4 O at 1.97–1.99 Å
Li ×2; neighbours 4 O at 1.93–1.95 Å
Li ×2; neighbours 4 O at 1.93–1.98 Å
Mn ×2; neighbours 6 O at 1.90–1.94 Å
Mn ×2; neighbours 6 O at 1.92–2.16 Å
V ×2; neighbours 6 O at 1.84–2.00 Å, 1 V at 2.87 Å
V ×2; neighbours 6 O at 1.77–2.01 Å, 1 V at 2.86 Å
V ×2; neighbours 6 O at 1.77–2.01 Å, 1 V at 2.86 Å
V ×2; neighbours 6 O at 1.96–2.05 Å, 2 V at 2.86–2.87 Å
V ×2; neighbours 6 O at 1.95–2.04 Å
V ×2; neighbours 6 O at 1.94–2.05 Å, 1 V at 2.86 Å
O ×2; neighbours 1 Mn at 1.94 Å, 2 V at 1.97–2.00 Å, 1 Li at 1.98 Å
O ×2; neighbours 1 Mn at 1.92 Å, 1 Li at 1.95 Å, 2 V at 1.96–2.02 Å
O ×2; neighbours 3 V at 1.94–2.00 Å, 1 Li at 1.95 Å
O ×2; neighbours 1 Mn at 1.93 Å, 1 Li at 1.97 Å, 2 V at 1.99–2.01 Å
O ×2; neighbours 1 Mn at 1.92 Å, 1 Li at 1.99 Å, 2 V at 1.99–2.01 Å
O ×2; neighbours 3 V at 1.96–2.00 Å, 1 Li at 1.98 Å
O ×2; neighbours 1 Mn at 1.92 Å, 2 V at 1.95–2.02 Å, 1 Li at 1.98 Å
O ×2; neighbours 1 Mn at 1.92 Å, 2 V at 1.97 Å, 1 Li at 1.97 Å
O ×2; neighbours 2 V at 1.96–1.98 Å, 1 Mn at 1.96 Å, 1 Li at 1.97 Å
O ×2; neighbours 2 V at 1.77–2.05 Å, 1 Li at 1.93 Å, 1 Mn at 2.16 Å
O ×2; neighbours 1 Li at 1.96 Å, 3 V at 1.96–1.99 Å
O ×2; neighbours 1 Li at 1.93 Å, 1 Mn at 1.93 Å, 2 V at 1.96 Å
O ×2; neighbours 1 Mn at 1.90 Å, 1 Li at 1.93 Å, 2 V at 1.95–2.01 Å
O ×2; neighbours 3 V at 1.84–2.05 Å, 1 Li at 1.97 Å
O ×2; neighbours 1 Mn at 1.94 Å, 1 Li at 1.97 Å, 2 V at 1.98 Å
O ×2; neighbours 2 V at 1.77–2.05 Å, 1 Li at 1.93 Å, 1 Mn at 2.16 Å
Volume 140.3 Å³ per formula unit, formation energy -781 kcal/mol

Mg6CeCd
Space group Pm (No. 6), 8 atoms in the conventional cell
Cell: a = 6.297 Å, b = 4.968 Å, c = 6.562 Å, β = 106.76 °
Ce ×1; neighbours 2 Cd at 3.16–3.36 Å, 12 Mg at 3.27–4.19 Å, 2 Ce at 4.97 Å
Mg ×1; neighbours 8 Mg at 3.04–3.35 Å, 2 Cd at 3.22–3.38 Å, 2 Ce at 3.62–4.19 Å
Mg ×1; neighbours 1 Cd at 2.98 Å, 6 Mg at 3.12–3.35 Å, 2 Ce at 3.27–3.32 Å
Mg ×1; neighbours 7 Mg at 3.15–3.31 Å, 2 Cd at 3.27 Å, 2 Ce at 3.39 Å
Mg ×1; neighbours 2 Cd at 2.88 Å, 7 Mg at 3.16–3.33 Å, 2 Ce at 3.31 Å
Mg ×1; neighbours 9 Mg at 3.04–3.30 Å, 2 Ce at 3.31 Å
Mg ×1; neighbours 7 Mg at 3.19–3.33 Å, 2 Cd at 3.34 Å, 2 Ce at 3.48 Å
Cd ×1; neighbours 9 Mg at 2.88–3.38 Å, 2 Ce at 3.16–3.36 Å
Volume 196.6 Å³ per formula unit, formation energy -10 kcal/mol

Li3MnVP3O12
Space group P1 (No. 1), 80 atoms in the conventional cell
Cell: a = 8.263 Å, b = 8.573 Å, c = 12.052 Å, α = 88.42 °, β = 88.08 °, γ = 89.35 °
Li: neighbours 4 to 6 O at 1.84–2.48 Å
Mn: neighbours 6 O at 1.84–2.49 Å
V: neighbours 6 O at 1.87–2.11 Å
P: neighbours 4 O at 1.50–1.57 Å
O: neighbours 1 P at 1.50–1.57 Å, 0 to 1 V at 1.87–2.11 Å, 0 to 2 Li at 1.84–2.48 Å, 0 to 1 Mn at 1.84–2.49 Å
Volume 213.2 Å³ per formula unit, formation energy -1183 kcal/mol

SmAg2In
Space group Fm-3m (No. 225), 16 atoms in the conventional cell
Cell: a = 6.961 Å
Sm ×4; neighbours 8 Ag at 3.01 Å, 6 In at 3.48 Å, 12 Sm at 4.92 Å
In ×4; neighbours 8 Ag at 3.01 Å, 6 Sm at 3.48 Å
Ag ×8; neighbours 4 In at 3.01 Å, 4 Sm at 3.01 Å, 6 Ag at 3.48 Å
Volume 84.3 Å³ per formula unit, formation energy -38 kcal/mol

---

## Relaxed crystal structure (±0.03 eV/atom)

### EuC2N2S2
Space group C2/c (No. 15), 28 atoms in the conventional cell
Cell: a = 9.700 Å, b = 6.574 Å, c = 8.055 Å, β = 91.85 °
Eu ×4 at 0.5000 0.5957 0.2500
C ×8 at 0.6187 0.8643 0.8975
S ×8 at 0.2949 0.9425 0.1738
N ×8 at 0.5580 0.7227 0.9469
Volume 128.3 Å³ per formula unit, formation energy -0.530 eV/atom